Crystal structures (computed, ±3 kJ/mol per atom)

### Na6Al3NbSi2P4O24
Space group P1 (No. 1), 120 atoms in the conventional cell
Cell: a = 8.599 Å, b = 8.605 Å, c = 21.326 Å, α = 89.79 °, β = 89.97 °, γ = 60.18 °
Na: neighbours 6 to 9 O at 2.23–3.05 Å
Nb: neighbours 6 O at 1.84–2.12 Å
Al: neighbours 6 O at 1.77–2.15 Å
Si: neighbours 4 O at 1.56–1.72 Å
P: neighbours 4 O at 1.50–1.58 Å
O: neighbours 0 to 1 Si at 1.56–1.72 Å, 0 to 1 Al at 1.77–2.15 Å, 0 to 3 Na at 2.23–3.05 Å, 0 to 1 P at 1.50–1.58 Å, 0 to 1 Nb at 1.84–2.12 Å
Volume 456.4 Å³ per formula unit, formation energy -10941 kJ/mol

---

### Na6Al3NbSi2P4O24
Space group P1 (No. 1), 40 atoms in the conventional cell
Cell: a = 8.597 Å, b = 8.607 Å, c = 8.644 Å, α = 60.28 °, β = 60.46 °, γ = 60.13 °
Na ×1 at 0.9989 0.5025 0.9999; neighbours 6 O at 2.39–2.46 Å
Na ×1 at 0.5028 0.9868 0.5135; neighbours 6 O at 2.32–2.59 Å
Na ×1 at 0.6001 0.3819 0.2737; neighbours 8 O at 2.26–2.97 Å
Na ×1 at 0.3879 0.6227 0.7445; neighbours 8 O at 2.31–3.00 Å
Na ×1 at 0.1179 0.2559 0.7359; neighbours 8 O at 2.28–2.76 Å
Na ×1 at 0.8852 0.7405 0.2607; neighbours 8 O at 2.26–2.79 Å
Nb ×1 at 0.6479 0.1470 0.0612; neighbours 6 O at 1.86–2.05 Å
Al ×1 at 0.8536 0.3563 0.4394; neighbours 6 O at 1.83–2.05 Å
Al ×1 at 0.1483 0.6453 0.5596; neighbours 6 O at 1.85–2.07 Å
Al ×1 at 0.3508 0.8536 0.9413; neighbours 6 O at 1.83–2.05 Å
Si ×1 at 0.2393 0.4684 0.2542; neighbours 4 O at 1.60–1.67 Å
Si ×1 at 0.7524 0.5584 0.7359; neighbours 4 O at 1.59–1.70 Å
P ×1 at 0.9768 0.0417 0.2433; neighbours 4 O at 1.51–1.59 Å
P ×1 at 0.0387 0.9552 0.7493; neighbours 4 O at 1.51–1.56 Å
P ×1 at 0.5292 0.7479 0.2590; neighbours 4 O at 1.51–1.56 Å
P ×1 at 0.4651 0.2467 0.7347; neighbours 4 O at 1.51–1.57 Å
O ×1 at 0.7168 0.5786 0.2527; neighbours 1 P at 1.54 Å, 1 Al at 2.05 Å, 3 Na at 2.26–2.50 Å
O ×1 at 0.4299 0.2770 0.2223; neighbours 1 Si at 1.67 Å, 1 Nb at 1.89 Å, 2 Na at 2.35–2.59 Å
O ×1 at 0.2835 0.4189 0.7489; neighbours 1 P at 1.53 Å, 1 Al at 2.07 Å, 3 Na at 2.31–2.51 Å
O ×1 at 0.5625 0.7297 0.7804; neighbours 1 Si at 1.59 Å, 1 Al at 1.85 Å, 2 Na at 2.31–2.34 Å
O ×1 at 0.0237 0.8592 0.4006; neighbours 1 P at 1.51 Å, 1 Al at 1.85 Å, 1 Na at 2.79 Å
O ×1 at 0.1243 0.0324 0.0518; neighbours 1 P at 1.52 Å, 1 Al at 1.93 Å, 1 Na at 2.45 Å
O ×1 at 0.9735 0.1406 0.6022; neighbours 1 P at 1.51 Å, 1 Al at 1.85 Å, 1 Na at 2.76 Å
O ×1 at 0.8842 0.9601 0.9456; neighbours 1 P at 1.56 Å, 1 Nb at 2.01 Å, 1 Na at 2.43 Å
O ×1 at 0.0601 0.4344 0.2803; neighbours 1 Si at 1.60 Å, 1 Al at 1.83 Å, 2 Na at 2.26–2.46 Å
O ×1 at 0.5693 0.9113 0.2480; neighbours 1 P at 1.56 Å, 1 Nb at 2.05 Å, 2 Na at 2.39–2.41 Å
O ×1 at 0.9416 0.5643 0.7215; neighbours 1 Si at 1.59 Å, 1 Al at 1.85 Å, 2 Na at 2.28–2.44 Å
O ×1 at 0.4272 0.0819 0.7572; neighbours 1 P at 1.51 Å, 1 Al at 1.99 Å, 2 Na at 2.32–2.36 Å
O ×1 at 0.2426 0.4795 0.4329; neighbours 1 Si at 1.61 Å, 1 Al at 1.85 Å, 2 Na at 2.45–2.54 Å
O ×1 at 0.4752 0.8005 0.0936; neighbours 1 P at 1.51 Å, 1 Al at 1.84 Å, 1 Na at 2.97 Å
O ×1 at 0.7598 0.5229 0.5660; neighbours 1 Si at 1.61 Å, 1 Al at 1.85 Å, 2 Na at 2.44–2.66 Å
O ×1 at 0.5242 0.1969 0.9032; neighbours 1 P at 1.57 Å, 1 Nb at 1.89 Å, 1 Na at 3.00 Å
O ×1 at 0.2640 0.6524 0.0712; neighbours 1 Si at 1.60 Å, 1 Al at 1.83 Å, 2 Na at 2.58–2.72 Å
O ×1 at 0.3740 0.7036 0.4456; neighbours 1 P at 1.52 Å, 1 Al at 1.89 Å, 1 Na at 2.37 Å
O ×1 at 0.7327 0.3542 0.9187; neighbours 1 Si at 1.70 Å, 1 Nb at 1.86 Å, 2 Na at 2.75–2.79 Å
O ×1 at 0.6273 0.2901 0.5569; neighbours 1 P at 1.51 Å, 1 Al at 1.93 Å, 1 Na at 2.27 Å
O ×1 at 0.9333 0.2236 0.2681; neighbours 1 P at 1.52 Å, 1 Al at 1.97 Å, 2 Na at 2.45–2.47 Å
O ×1 at 0.7826 0.0580 0.2464; neighbours 1 P at 1.59 Å, 1 Nb at 2.05 Å, 3 Na at 2.37–2.49 Å
O ×1 at 0.0711 0.7757 0.7282; neighbours 1 P at 1.52 Å, 1 Al at 1.94 Å, 2 Na at 2.41–2.44 Å
O ×1 at 0.2221 0.9434 0.7515; neighbours 1 P at 1.54 Å, 1 Al at 2.05 Å, 3 Na at 2.33–2.41 Å
Volume 455.2 Å³ per formula unit, formation energy -10937 kJ/mol

---

### Na4AlNb3Si4P2O24
Space group P1 (No. 1), 114 atoms in the conventional cell
Cell: a = 8.727 Å, b = 8.734 Å, c = 21.944 Å, α = 89.57 °, β = 89.99 °, γ = 60.07 °
Na: neighbours 6 to 8 O at 2.24–3.00 Å
Nb: neighbours 6 O at 1.86–2.12 Å
Al: neighbours 6 O at 1.83–2.15 Å
Si: neighbours 4 O at 1.57–1.66 Å
P: neighbours 4 O at 1.49–1.58 Å
O: neighbours 0 to 1 P at 1.49–1.58 Å, 0 to 1 Al at 1.83–2.15 Å, 0 to 3 Na at 2.24–3.00 Å, 0 to 1 Si at 1.57–1.66 Å, 0 to 1 Nb at 1.86–2.12 Å
Volume 483.1 Å³ per formula unit, formation energy -10460 kJ/mol